Polymorphs of RbGe (calculated, ±7 meV/atom)

1) P4/mmm, 57.5 Å³ per formula unit, relative energy 630 meV/atom
   Rb: 8 Rb at 3.20–4.52 Å, 8 Ge at 3.61 Å
   Ge: 8 Rb at 3.61 Å
2) I4_1/acd, 67.1 Å³ per formula unit, relative energy 7 meV/atom
   Rb: 8 Ge at 3.64–3.72 Å, 10 Rb at 3.71–5.48 Å
   Rb: 6 Ge at 3.62–3.77 Å, 9 Rb at 3.70–5.30 Å
   Ge: 3 Ge at 2.57 Å, 7 Rb at 3.62–3.77 Å
3) P-43n, 70.0 Å³ per formula unit, relative energy 0 meV/atom
   Rb: 6 Ge at 3.59–3.72 Å, 9 Rb at 3.77–4.79 Å
   Rb: 6 Ge at 3.46–3.72 Å, 9 Rb at 3.77–4.79 Å
   Ge: 3 Ge at 2.57 Å, 6 Rb at 3.59–3.61 Å
   Ge: 3 Ge at 2.56–2.59 Å, 6 Rb at 3.46–3.72 Å